Crystal structure (calculated, ±0.03 eV/atom)

MgV4O10
Space group Pm (No. 6), 15 atoms in the conventional cell
Cell: a = 6.214 Å, b = 3.676 Å, c = 7.600 Å, β = 91.45 °
Mg ×1 at 0.6551 0.0000 0.5714; neighbours 5 O at 2.02–2.08 Å
V ×1 at 0.7544 0.5000 0.2476; neighbours 6 O at 1.71–2.08 Å
V ×1 at 0.2167 0.0000 0.7438; neighbours 6 O at 1.63–2.24 Å
V ×1 at 0.1976 0.5000 0.0827; neighbours 6 O at 1.64–2.23 Å
V ×1 at 0.7989 0.0000 0.9414; neighbours 6 O at 1.67–2.22 Å
O ×1 at 0.7508 0.0000 0.1925; neighbours 3 V at 1.89–1.94 Å
O ×1 at 0.2436 0.5000 0.8134; neighbours 3 V at 1.92–2.07 Å
O ×1 at 0.0645 0.5000 0.2757; neighbours 2 V at 1.70–1.93 Å
O ×1 at 0.9417 0.0000 0.7054; neighbours 2 V at 1.73–2.02 Å, 1 Mg at 2.03 Å
O ×1 at 0.4510 0.5000 0.1498; neighbours 2 V at 1.64–2.01 Å
O ×1 at 0.5627 0.0000 0.8322; neighbours 2 V at 1.67–2.24 Å, 1 Mg at 2.08 Å
O ×1 at 0.1479 0.0000 0.0143; neighbours 4 V at 1.93–2.22 Å
O ×1 at 0.6912 0.5000 0.4651; neighbours 1 V at 1.71 Å, 2 Mg at 2.02 Å
O ×1 at 0.3250 0.0000 0.5504; neighbours 1 V at 1.63 Å, 1 Mg at 2.05 Å
O ×1 at 0.8552 0.5000 0.9891; neighbours 4 V at 1.90–2.23 Å
Volume 173.5 Å³ per formula unit, formation energy -2.489 eV/atom

* * *

Crystal structures (±5 kJ/mol per atom)

Ca6Pr6Mn11CrO36
Space group P1 (No. 1), 60 atoms in the conventional cell
Cell: a = 5.350 Å, b = 5.385 Å, c = 22.710 Å, α = 90.01 °, β = 90.00 °, γ = 90.00 °
Ca ×1 at 0.5075 0.4611 0.0832; neighbours 10 O at 2.35–3.03 Å
Ca ×1 at 0.5073 0.4612 0.4169; neighbours 10 O at 2.35–3.04 Å
Ca ×1 at 0.5065 0.4597 0.7499; neighbours 10 O at 2.34–3.05 Å
Ca ×1 at 0.0070 0.0388 0.2501; neighbours 10 O at 2.35–3.03 Å
Ca ×1 at 0.0072 0.0389 0.9166; neighbours 10 O at 2.35–3.03 Å
Ca ×1 at 0.0084 0.0407 0.5833; neighbours 10 O at 2.34–3.04 Å
Pr ×1 at 0.9935 0.9656 0.0832; neighbours 12 O at 2.36–3.18 Å
Pr ×1 at 0.9935 0.9658 0.4168; neighbours 12 O at 2.36–3.18 Å
Pr ×1 at 0.9924 0.9635 0.7500; neighbours 12 O at 2.35–3.21 Å
Pr ×1 at 0.4945 0.5355 0.5834; neighbours 12 O at 2.34–3.20 Å
Pr ×1 at 0.4930 0.5346 0.2501; neighbours 12 O at 2.36–3.18 Å
Pr ×1 at 0.4934 0.5343 0.9164; neighbours 12 O at 2.36–3.18 Å
Mn ×1 at 0.5002 0.0006 0.9997; neighbours 6 O at 1.92–1.94 Å
Mn ×1 at 0.4996 0.0008 0.1668; neighbours 6 O at 1.93 Å
Mn ×1 at 0.4990 0.0009 0.3333; neighbours 6 O at 1.93–1.95 Å
Mn ×1 at 0.4998 0.0014 0.5002; neighbours 6 O at 1.93–1.95 Å
Mn ×1 at 0.4997 0.0006 0.6665; neighbours 6 O at 1.90 Å
Mn ×1 at 0.4993 0.0003 0.8334; neighbours 6 O at 1.93–1.95 Å
Mn ×1 at 0.9996 0.4992 0.1665; neighbours 6 O at 1.94 Å
Mn ×1 at 0.9999 0.4998 0.5000; neighbours 6 O at 1.91–1.94 Å
Mn ×1 at 0.0006 0.4993 0.9999; neighbours 6 O at 1.92–1.95 Å
Mn ×1 at 0.9995 0.4986 0.8330; neighbours 6 O at 1.90–1.94 Å
Mn ×1 at 0.9986 0.4991 0.3336; neighbours 6 O at 1.92–1.95 Å
Cr ×1 at 0.9998 0.4991 0.6668; neighbours 6 O at 1.96–1.98 Å
O ×1 at 0.5711 0.9864 0.2499; neighbours 2 Mn at 1.93 Å, 2 Ca at 2.35–3.03 Å, 2 Pr at 2.47–2.98 Å
O ×1 at 0.5713 0.9865 0.9167; neighbours 2 Mn at 1.92 Å, 2 Ca at 2.35–3.03 Å, 2 Pr at 2.47–2.98 Å
O ×1 at 0.5740 0.9864 0.5841; neighbours 2 Mn at 1.92–1.95 Å, 2 Ca at 2.34–3.04 Å, 2 Pr at 2.47–2.99 Å
O ×1 at 0.2150 0.7941 0.6537; neighbours 1 Mn at 1.91 Å, 1 Cr at 1.98 Å, 1 Ca at 2.35 Å, 2 Pr at 2.59–2.65 Å
O ×1 at 0.2129 0.7868 0.9873; neighbours 2 Mn at 1.94 Å, 1 Ca at 2.37 Å, 2 Pr at 2.59–2.66 Å
O ×1 at 0.2123 0.7870 0.3210; neighbours 2 Mn at 1.94 Å, 1 Ca at 2.38 Å, 2 Pr at 2.59–2.65 Å
O ×1 at 0.2127 0.7873 0.1792; neighbours 2 Mn at 1.94 Å, 1 Ca at 2.37 Å, 2 Pr at 2.59–2.65 Å
O ×1 at 0.2119 0.7864 0.5127; neighbours 2 Mn at 1.94 Å, 1 Ca at 2.37 Å, 2 Pr at 2.59–2.65 Å
O ×1 at 0.2117 0.7853 0.8462; neighbours 2 Mn at 1.94 Å, 1 Ca at 2.37 Å, 2 Pr at 2.58–2.66 Å
O ×1 at 0.7130 0.7131 0.0123; neighbours 2 Mn at 1.94 Å, 1 Ca at 2.38 Å, 2 Pr at 2.59–2.65 Å
O ×1 at 0.7122 0.7131 0.1541; neighbours 2 Mn at 1.94 Å, 1 Ca at 2.37 Å, 2 Pr at 2.59–2.66 Å
O ×1 at 0.7143 0.7132 0.4873; neighbours 2 Mn at 1.93–1.95 Å, 1 Ca at 2.37 Å, 2 Pr at 2.58–2.66 Å
O ×1 at 0.7123 0.7131 0.3460; neighbours 2 Mn at 1.94 Å, 1 Ca at 2.37 Å, 2 Pr at 2.59–2.65 Å
O ×1 at 0.7045 0.7148 0.6795; neighbours 1 Mn at 1.91 Å, 1 Cr at 1.98 Å, 1 Ca at 2.36 Å, 2 Pr at 2.59–2.64 Å
O ×1 at 0.7131 0.7116 0.8208; neighbours 2 Mn at 1.93–1.95 Å, 1 Ca at 2.38 Å, 2 Pr at 2.58–2.65 Å
O ×1 at 0.0735 0.5151 0.7512; neighbours 1 Mn at 1.90 Å, 1 Cr at 1.96 Å, 2 Ca at 2.34–3.05 Å, 2 Pr at 2.45–3.00 Å
O ×1 at 0.0710 0.5133 0.0829; neighbours 2 Mn at 1.92–1.94 Å, 2 Ca at 2.35–3.03 Å, 2 Pr at 2.47–2.98 Å
O ×1 at 0.0722 0.5142 0.4176; neighbours 2 Mn at 1.91–1.95 Å, 2 Ca at 2.35–3.04 Å, 2 Pr at 2.47–2.98 Å
O ×1 at 0.9297 0.4848 0.5822; neighbours 1 Mn at 1.91 Å, 1 Cr at 1.96 Å, 2 Pr at 2.34–3.03 Å, 2 Ca at 2.43–3.02 Å
O ×1 at 0.9320 0.4862 0.2504; neighbours 2 Mn at 1.92 Å, 2 Pr at 2.36–3.01 Å, 2 Ca at 2.44–3.00 Å
O ×1 at 0.9310 0.4853 0.9158; neighbours 2 Mn at 1.92–1.95 Å, 2 Pr at 2.36–3.02 Å, 2 Ca at 2.44–3.01 Å
O ×1 at 0.2855 0.2863 0.3216; neighbours 2 Mn at 1.93 Å, 2 Pr at 2.38–3.18 Å, 2 Ca at 2.58–2.64 Å
O ×1 at 0.2848 0.2871 0.5120; neighbours 2 Mn at 1.93 Å, 2 Pr at 2.38–3.18 Å, 2 Ca at 2.56–2.64 Å
O ×1 at 0.2942 0.2846 0.6544; neighbours 1 Mn at 1.90 Å, 1 Cr at 1.97 Å, 2 Pr at 2.36–3.21 Å, 2 Ca at 2.58–2.62 Å
O ×1 at 0.2863 0.2861 0.1786; neighbours 2 Mn at 1.93 Å, 2 Pr at 2.38–3.18 Å, 2 Ca at 2.58–2.64 Å
O ×1 at 0.2861 0.2860 0.9879; neighbours 2 Mn at 1.93 Å, 2 Pr at 2.38–3.18 Å, 2 Ca at 2.57–2.64 Å
O ×1 at 0.2841 0.2858 0.8455; neighbours 2 Mn at 1.93 Å, 2 Pr at 2.37–3.19 Å, 2 Ca at 2.56–2.65 Å
O ×1 at 0.7858 0.2134 0.1547; neighbours 2 Mn at 1.93 Å, 2 Pr at 2.38–3.18 Å, 2 Ca at 2.58–2.64 Å
O ×1 at 0.7861 0.2139 0.0117; neighbours 2 Mn at 1.93 Å, 2 Pr at 2.38–3.18 Å, 2 Ca at 2.57–2.64 Å
O ×1 at 0.7855 0.2140 0.3454; neighbours 2 Mn at 1.93 Å, 2 Pr at 2.38–3.18 Å, 2 Ca at 2.57–2.64 Å
O ×1 at 0.7865 0.2156 0.4877; neighbours 2 Mn at 1.93 Å, 2 Pr at 2.37–3.18 Å, 2 Ca at 2.56–2.65 Å
O ×1 at 0.7862 0.2147 0.8212; neighbours 2 Mn at 1.93 Å, 2 Pr at 2.38–3.18 Å, 2 Ca at 2.57–2.64 Å
O ×1 at 0.7841 0.2069 0.6791; neighbours 1 Mn at 1.91 Å, 1 Cr at 1.97 Å, 2 Pr at 2.36–3.20 Å, 2 Ca at 2.58–2.64 Å
O ×1 at 0.4319 0.0139 0.4166; neighbours 2 Mn at 1.93 Å, 2 Pr at 2.36–3.02 Å, 2 Ca at 2.44–3.00 Å
O ×1 at 0.4318 0.0140 0.0834; neighbours 2 Mn at 1.93 Å, 2 Pr at 2.36–3.02 Å, 2 Ca at 2.44–3.01 Å
O ×1 at 0.4296 0.0144 0.7493; neighbours 2 Mn at 1.92–1.95 Å, 2 Pr at 2.35–3.02 Å, 2 Ca at 2.43–3.02 Å
Volume 654.3 Å³ per formula unit, formation energy -16224 kJ/mol

---

Ni4GaGe3
Space group Pmc2_1 (No. 26), 16 atoms in the conventional cell
Cell: a = 3.808 Å, b = 11.326 Å, c = 4.911 Å
Ga ×2 at 0.0000 0.6869 0.6400; neighbours 6 Ni at 2.44–2.55 Å, 3 Ge at 2.74–2.99 Å
Ni ×2 at 0.0000 0.7039 0.1399; neighbours 5 Ge at 2.43–2.82 Å, 2 Ga at 2.46 Å, 4 Ni at 2.55–2.68 Å
Ni ×2 at 0.5000 0.7992 0.8662; neighbours 5 Ge at 2.40–2.84 Å, 4 Ni at 2.52–2.64 Å, 2 Ga at 2.55 Å
Ni ×2 at 0.0000 0.5031 0.3759; neighbours 4 Ge at 2.38–2.44 Å, 2 Ga at 2.44 Å, 4 Ni at 2.46–2.68 Å
Ni ×2 at 0.5000 0.9950 0.6206; neighbours 6 Ge at 2.39–2.49 Å, 4 Ni at 2.46–2.64 Å
Ge ×2 at 0.5000 0.8112 0.3601; neighbours 6 Ni at 2.43–2.50 Å, 2 Ga at 2.74 Å
Ge ×2 at 0.0000 0.9277 0.8880; neighbours 7 Ni at 2.39–2.82 Å, 1 Ga at 2.99 Å
Ge ×2 at 0.5000 0.5714 0.1093; neighbours 7 Ni at 2.38–2.84 Å
Volume 105.9 Å³ per formula unit, formation energy -269 kJ/mol

---

MgNdO3
Space group Amm2 (No. 38), 10 atoms in the conventional cell
Cell: a = 4.150 Å, b = 4.718 Å, c = 6.414 Å
Nd ×2 at 0.5000 0.5000 0.6111; neighbours 7 O at 2.30–2.53 Å
Mg ×2 at 0.0000 0.5000 0.9823; neighbours 6 O at 1.97–2.08 Å
O ×4 at 0.0000 0.7679 0.2184; neighbours 2 Mg at 1.97–2.02 Å, 2 Nd at 2.45 Å
O ×2 at 0.5000 0.5000 0.9702; neighbours 2 Mg at 2.08 Å, 3 Nd at 2.30–2.53 Å
Volume 62.8 Å³ per formula unit, formation energy -1362 kJ/mol

---

Fe5O7F3
Space group Pm (No. 6), 30 atoms in the conventional cell
Cell: a = 4.575 Å, b = 14.734 Å, c = 4.579 Å, β = 91.37 °
Fe ×2 at 0.0187 0.7076 0.9577; neighbours 4 O at 1.89–1.98 Å, 2 F at 2.07–2.12 Å
Fe ×2 at 0.9732 0.9019 0.0210; neighbours 5 O at 1.85–1.88 Å, 1 F at 2.11 Å
Fe ×1 at 0.9750 0.5000 0.9953; neighbours 4 O at 1.89–1.99 Å, 2 F at 2.09 Å
Fe ×2 at 0.4943 0.8011 0.4936; neighbours 4 O at 1.87–1.97 Å, 2 F at 2.00–2.02 Å
Fe ×1 at 0.5142 0.0000 0.4807; neighbours 4 O at 1.85–2.01 Å, 2 F at 2.01 Å
Fe ×2 at 0.5106 0.4052 0.5326; neighbours 4 O at 1.87–1.95 Å, 2 F at 2.03–2.13 Å
O ×2 at 0.8008 0.8100 0.8018; neighbours 3 Fe at 1.85–1.97 Å
O ×1 at 0.8000 0.0000 0.8193; neighbours 3 Fe at 1.88–2.00 Å
O ×2 at 0.8152 0.3954 0.8116; neighbours 3 Fe at 1.87–1.89 Å
O ×2 at 0.3184 0.7032 0.6821; neighbours 3 Fe at 1.87–1.95 Å
O ×1 at 0.3002 0.5000 0.7148; neighbours 3 Fe at 1.90–1.99 Å
O ×2 at 0.6844 0.9001 0.3075; neighbours 3 Fe at 1.85–1.91 Å
O ×1 at 0.7018 0.5000 0.3118; neighbours 3 Fe at 1.94 Å
O ×2 at 0.1885 0.8086 0.1896; neighbours 3 Fe at 1.85–1.98 Å
O ×1 at 0.1746 0.0000 0.1939; neighbours 3 Fe at 1.88–2.01 Å
F ×2 at 0.2940 0.9044 0.6980; neighbours 3 Fe at 2.01–2.11 Å
F ×2 at 0.7101 0.7016 0.2951; neighbours 3 Fe at 2.00–2.13 Å
F ×2 at 0.2092 0.6044 0.2014; neighbours 3 Fe at 2.03–2.09 Å
Volume 154.3 Å³ per formula unit, formation energy -2506 kJ/mol